Isostructural Mg6MNb, M = Ti, V, Mn and Fe, Amm2 (No. 38) (computed, from a machine-learned potential, ±0.05 eV/atom)

compound,a (Å),b (Å),c (Å),volume per formula unit (Å³),M–Nb distance (Å),formation energy (eV/atom)
Mg6TiNb,4.862,6.065,11.157,164.5,2.71,0.170
Mg6VNb,4.825,6.013,11.034,160.1,2.72,0.235
Mg6MnNb,4.870,6.065,10.966,161.9,2.81,0.180
Mg6FeNb,4.776,5.985,10.936,156.3,2.72,0.224


Isostructural Mg6MMo, M = V, Mn, Fe and Zn, Amm2 (No. 38)

compound: Mg6VMo, Mg6MnMo, Mg6FeMo, Mg6ZnMo
a (Å): 4.901, 4.878, 4.812, 4.825
b (Å): 5.839, 6.002, 5.873, 5.978
c (Å): 10.825, 10.741, 10.660, 10.696
shortest distance from M (Å): 2.92, 2.96, 2.88, 2.93
energy of formation (eV/atom): 0.338, 0.261, 0.327, 0.205


Isostructural Mg6VE, E = Mn, Fe, Ni, Cu and Zn, Amm2 (No. 38) (±5 kJ/mol per atom)

compound,a (Å),b (Å),c (Å),energy of formation (kJ/mol)
Mg6VMn,4.945,6.056,10.826,154
Mg6VFe,4.873,5.934,10.736,215
Mg6VNi,4.788,6.013,10.566,151
Mg6VCu,4.825,6.130,10.573,149
Mg6VZn,4.895,6.101,10.756,116